# Relaxed crystal structures (calculated, ±0.05 eV per atom)

Ge3As
Space group Fm-3m (No. 225), 16 atoms in the conventional cell
Cell: a = 6.653 Å
Ge ×8 at 0.2500 0.7500 0.7500
Ge ×4 at 0.0000 0.0000 0.5000
As ×4 at 0.5000 0.0000 0.5000
Volume 73.6 Å³ per formula unit, formation energy 1.76 eV per formula unit

LuGaO3
Space group Pnma (No. 62), 20 atoms in the conventional cell
Cell: a = 5.487 Å, b = 7.448 Å, c = 5.164 Å
Lu ×4 at 0.5718 0.7500 0.0202; neighbours 9 O at 2.18–3.14 Å
Ga ×4 at 0.0000 0.5000 0.0000; neighbours 6 O at 1.97–2.00 Å
O ×4 at 0.0415 0.2500 0.1158; neighbours 2 Ga at 1.97 Å, 3 Lu at 2.18–3.14 Å
O ×8 at 0.3063 0.5586 0.1906; neighbours 2 Ga at 1.97–2.00 Å, 3 Lu at 2.22–2.63 Å
Volume 52.8 Å³ per formula unit, formation energy -15.66 eV per formula unit

Sr2Mg
Space group C2/m (No. 12), 12 atoms in the conventional cell
Cell: a = 17.637 Å, b = 4.532 Å, c = 7.009 Å, β = 103.17 °
Sr ×4 at 0.8525 0.5000 0.6664; neighbours 4 Mg at 3.58–3.94 Å, 10 Sr at 4.36–4.53 Å
Sr ×4 at 0.5720 0.5000 0.7921; neighbours 3 Mg at 3.56–3.76 Å, 10 Sr at 4.28–4.53 Å
Mg ×4 at 0.7316 0.0000 0.8584; neighbours 2 Mg at 2.98 Å, 7 Sr at 3.56–3.94 Å
Volume 136.4 Å³ per formula unit, formation energy 0.04 eV per formula unit